Relaxed crystal structures (calculated, ±5 kJ/mol per atom)

### MgTi3SiS5O24
Space group P1 (No. 1), 102 atoms in the conventional cell
Cell: a = 8.356 Å, b = 8.369 Å, c = 22.016 Å, α = 89.68 °, β = 89.74 °, γ = 60.10 °
Mg: neighbours 6 O at 1.92–2.14 Å
Ti: neighbours 6 O at 1.73–2.13 Å
Si: neighbours 4 O at 1.53–1.68 Å
S: neighbours 4 O at 1.43–1.51 Å
O: neighbours 0 to 1 S at 1.43–1.51 Å, 0 to 1 Mg at 1.92–2.14 Å, 0 to 1 Ti at 1.73–2.13 Å, 0 to 1 Si at 1.53–1.68 Å
Volume 444.9 Å³ per formula unit, formation energy -7306 kJ/mol

---

### Sm6Co2Ga
Space group Immm (No. 71), 36 atoms in the conventional cell
Cell: a = 9.276 Å, b = 9.614 Å, c = 10.035 Å
Sm ×8; neighbours 2 Co at 2.77–3.27 Å, 2 Ga at 3.05–3.23 Å, 12 Sm at 3.48–4.80 Å
Sm ×8; neighbours 3 Co at 2.92–3.02 Å, 2 Ga at 3.14–3.67 Å, 10 Sm at 3.51–4.06 Å
Sm ×8; neighbours 3 Co at 2.76–2.93 Å, 1 Ga at 3.36 Å, 10 Sm at 3.48–3.72 Å
Ga ×2; neighbours 8 Sm at 3.05–3.14 Å
Ga ×2; neighbours 12 Sm at 3.23–3.67 Å
Co ×4; neighbours 1 Co at 2.31 Å, 8 Sm at 2.76–3.27 Å
Co ×4; neighbours 8 Sm at 2.77–3.02 Å, 1 Co at 3.08 Å
Volume 223.7 Å³ per formula unit, formation energy -215 kJ/mol

---

### BaCaEuNbO6
Space group C2/c (No. 15), 40 atoms in the conventional cell
Cell: a = 8.290 Å, b = 8.269 Å, c = 8.380 Å, β = 90.11 °
Ba ×4; neighbours 10 O at 2.67–3.10 Å
Ca ×4; neighbours 6 O at 2.38–2.98 Å
Eu ×4; neighbours 6 O at 2.25–2.33 Å
Nb ×4; neighbours 6 O at 1.96–2.02 Å
O ×8; neighbours 1 Nb at 2.02 Å, 1 Eu at 2.33 Å, 2 Ca at 2.40–2.98 Å, 1 Ba at 2.89 Å
O ×8; neighbours 1 Nb at 1.96 Å, 1 Eu at 2.25 Å, 2 Ba at 2.67–2.69 Å
O ×8; neighbours 1 Nb at 2.01 Å, 1 Eu at 2.30 Å, 1 Ca at 2.38 Å, 2 Ba at 2.86–3.10 Å
Volume 143.6 Å³ per formula unit, formation energy -3131 kJ/mol

---

### Ba3H2B6O13
Space group Pc (No. 7), 48 atoms in the conventional cell
Cell: a = 6.936 Å, b = 6.988 Å, c = 11.260 Å, β = 90.13 °
Ba ×2; neighbours 9 O at 2.68–3.09 Å
Ba ×2; neighbours 10 O at 2.69–3.57 Å
Ba ×2; neighbours 10 O at 2.69–3.17 Å
B ×2; neighbours 4 O at 1.45–1.49 Å
B ×2; neighbours 4 O at 1.46–1.49 Å
B ×2; neighbours 4 O at 1.46–1.50 Å
B ×2; neighbours 3 O at 1.33–1.40 Å
B ×2; neighbours 4 O at 1.44–1.50 Å
B ×2; neighbours 3 O at 1.34–1.41 Å
H ×2; neighbours 1 O at 0.99 Å
H ×2; neighbours 1 O at 0.98 Å
O ×2; neighbours 2 B at 1.41–1.50 Å, 2 Ba at 2.68–2.78 Å
O ×2; neighbours 2 B at 1.45 Å, 2 Ba at 2.75–2.80 Å
O ×2; neighbours 2 B at 1.44 Å, 2 Ba at 2.69–2.76 Å
O ×2; neighbours 2 B at 1.46 Å, 2 Ba at 2.84–3.12 Å
O ×2; neighbours 2 B at 1.39–1.49 Å, 2 Ba at 2.80–2.86 Å
O ×2; neighbours 2 B at 1.39–1.50 Å, 2 Ba at 2.87–3.00 Å
O ×2; neighbours 2 B at 1.46–1.48 Å, 2 Ba at 2.72–3.07 Å
O ×2; neighbours 2 B at 1.46 Å, 2 Ba at 2.70–2.75 Å
O ×2; neighbours 2 B at 1.40–1.49 Å, 2 Ba at 2.73–2.77 Å
O ×2; neighbours 1 H at 0.99 Å, 1 B at 1.49 Å, 3 Ba at 2.68–3.42 Å
O ×2; neighbours 1 H at 0.98 Å, 1 B at 1.48 Å, 2 Ba at 2.71–2.94 Å
O ×2; neighbours 1 B at 1.34 Å, 3 Ba at 2.69–3.09 Å
O ×2; neighbours 1 B at 1.33 Å, 3 Ba at 2.69–3.57 Å
Volume 272.9 Å³ per formula unit, formation energy -6531 kJ/mol

---

### Mg6YCu
Space group Amm2 (No. 38), 16 atoms in the conventional cell
Cell: a = 4.878 Å, b = 6.177 Å, c = 11.794 Å
Y ×2; neighbours 2 Cu at 3.08 Å, 10 Mg at 3.13–3.53 Å
Mg ×4; neighbours 7 Mg at 2.94–3.19 Å, 2 Cu at 3.01 Å, 2 Y at 3.13–3.53 Å
Mg ×2; neighbours 8 Mg at 3.06–3.10 Å, 2 Y at 3.13 Å
Mg ×4; neighbours 1 Cu at 2.93 Å, 8 Mg at 2.94–3.37 Å, 2 Y at 3.26 Å
Mg ×2; neighbours 10 Mg at 3.06–3.37 Å, 2 Cu at 3.13 Å
Cu ×2; neighbours 8 Mg at 2.93–3.13 Å, 2 Y at 3.08 Å
Volume 177.7 Å³ per formula unit, formation energy 19 kJ/mol

---

### Na3Zn4Ta8P15S3O72
Space group P1 (No. 1), 105 atoms in the conventional cell
Cell: a = 8.581 Å, b = 8.591 Å, c = 22.233 Å, α = 89.88 °, β = 89.75 °, γ = 60.17 °
Na: neighbours 6 O at 2.26–2.90 Å
Ta: neighbours 6 O at 1.90–2.05 Å
Zn: neighbours 6 O at 1.98–2.26 Å
P: neighbours 4 O at 1.47–1.59 Å
S: neighbours 4 O at 1.43–1.52 Å
O: neighbours 0 to 1 P at 1.47–1.59 Å, 0 to 1 Ta at 1.90–2.05 Å, 0 to 1 Zn at 1.98–2.26 Å, 0 to 1 S at 1.43–1.52 Å, 0 to 1 Na at 2.26–2.90 Å
Volume 1421.8 Å³ per formula unit, formation energy -25614 kJ/mol

---

### Nb3Bi
Space group Pm-3n (No. 223), 8 atoms in the conventional cell
Cell: a = 5.320 Å
Nb ×6; neighbours 10 Nb at 2.66–3.26 Å, 4 Bi at 2.97 Å
Bi ×2; neighbours 12 Nb at 2.97 Å
Volume 75.3 Å³ per formula unit, formation energy -30 kJ/mol
Same arrangement of atoms: V3Pb, Mo3Si, V3Pt, Ti3Pd

---

### MgPmCd2
Space group Fm-3m (No. 225), 16 atoms in the conventional cell
Cell: a = 7.209 Å
Pm ×4; neighbours 8 Cd at 3.12 Å, 6 Mg at 3.60 Å
Mg ×4; neighbours 8 Cd at 3.12 Å, 6 Pm at 3.60 Å
Cd ×8; neighbours 4 Mg at 3.12 Å, 4 Pm at 3.12 Å
Volume 93.7 Å³ per formula unit, formation energy -132 kJ/mol
Same arrangement of atoms: CaYbTl2, LaNdTl2, HoScAl2, SrHg2Tl